## Polymorphs of LaCe3 (calculated, from a machine-learned potential, ±7 meV/atom)

a) Pm-3m, 131.7 Å³ per formula unit, energy above the lowest 0 meV/atom
   La: 12 Ce at 3.60 Å, 6 La at 5.09 Å
   Ce: 14 Ce at 3.60–5.09 Å, 4 La at 3.60 Å

b) I4/mmm, 132.3 Å³ per formula unit, energy above the lowest 0 meV/atom
   La: 14 Ce at 3.60–5.10 Å, 4 La at 5.09 Å
   Ce: 14 Ce at 3.60–5.10 Å, 4 La at 3.60 Å
   Ce: 6 La at 3.60–5.10 Å, 12 Ce at 3.60–5.09 Å

* * *

## Polymorphs of LaCeAl2O6 (±6 kJ/mol)

1) R32, 106.7 Å³ per formula unit, energy above the lowest 0.1 kJ/mol
   La: 12 O at 2.49–2.84 Å
   Ce: 12 O at 2.48–2.86 Å
   Al: 6 O at 1.89 Å
   O: 2 Al at 1.89 Å, 2 Ce at 2.48–2.86 Å, 2 La at 2.66 Å
   O: 2 Al at 1.89 Å, 2 La at 2.49–2.84 Å, 2 Ce at 2.66 Å
2) P4/mmm, 106.1 Å³ per formula unit, energy above the lowest 3.7 kJ/mol
   La: 12 O at 2.66 Å
   Ce: 12 O at 2.65 Å
   Al: 6 O at 1.87–1.89 Å
   O: 2 Al at 1.87 Å, 4 Ce at 2.66 Å
   O: 2 Al at 1.89 Å, 4 La at 2.66 Å
   O: 2 Al at 1.88 Å, 2 Ce at 2.65 Å, 2 La at 2.66 Å
3) Imm2, 106.7 Å³ per formula unit, energy above the lowest 0.0 kJ/mol
   La: 12 O at 2.47–2.88 Å
   Ce: 12 O at 2.45–2.89 Å
   Al: 6 O at 1.89 Å
   O: 2 Al at 1.89 Å, 2 Ce at 2.45–2.89 Å, 2 La at 2.67 Å
   O: 2 Al at 1.89 Å, 2 La at 2.47–2.88 Å, 2 Ce at 2.67 Å
   O: 2 Al at 1.89 Å, 2 Ce at 2.54–2.78 Å, 2 La at 2.55–2.77 Å

* * *

## Polymorphs of LaCeB12 (±7 meV/atom)

a) P4/mmm, 140.8 Å³ per formula unit, relative energy 0 meV/atom
   La: 24 B at 3.03 Å, 4 La at 4.13 Å, 2 Ce at 4.13 Å
   Ce: 24 B at 3.03 Å, 4 Ce at 4.13 Å, 2 La at 4.13 Å
   B: 5 B at 1.65–1.76 Å, 2 Ce at 3.03 Å, 2 La at 3.04 Å
   B: 5 B at 1.65–1.76 Å, 4 La at 3.03 Å
   B: 5 B at 1.64–1.75 Å, 4 Ce at 3.03 Å
b) Fm-3m, 140.8 Å³ per formula unit, relative energy 1 meV/atom
   La: 24 B at 3.03 Å, 6 Ce at 4.13 Å
   Ce: 24 B at 3.03 Å, 6 La at 4.13 Å
   B: 5 B at 1.65–1.75 Å, 2 Ce at 3.03 Å, 2 La at 3.03 Å